Crystal structure (calculated, ±0.03 eV per atom)

Nb5N2O2
Space group Cm (No. 8), 18 atoms in the conventional cell
Cell: a = 9.705 Å, b = 4.341 Å, c = 6.811 Å, β = 133.71 °
Nb ×2 at 0.4202 0.0000 0.6223; neighbours 2 N at 2.18–2.29 Å, 3 O at 2.19–2.35 Å, 2 Nb at 2.78 Å
Nb ×2 at 0.7118 0.5000 0.8135; neighbours 2 N at 2.15–2.19 Å, 2 O at 2.26–2.33 Å, 2 Nb at 2.87 Å
Nb ×2 at 0.4898 0.5000 0.9770; neighbours 3 N at 2.19–2.23 Å, 2 O at 2.23 Å
Nb ×2 at 0.2808 0.5000 0.1477; neighbours 3 N at 2.16–2.19 Å, 2 O at 2.26 Å, 3 Nb at 2.78–2.87 Å
Nb ×2 at 0.6032 0.0000 0.4404; neighbours 2 N at 2.18–2.24 Å, 3 O at 2.19–2.25 Å, 1 Nb at 2.78 Å
N ×2 at 0.5101 0.0000 0.0336; neighbours 6 Nb at 2.15–2.29 Å
N ×2 at 0.3000 0.0000 0.2089; neighbours 6 Nb at 2.18–2.23 Å
O ×2 at 0.5965 0.5000 0.3904; neighbours 6 Nb at 2.19–2.35 Å
O ×2 at 0.3876 0.5000 0.5662; neighbours 6 Nb at 2.19–2.33 Å
Volume 103.7 Å³ per formula unit, formation energy -12.27 eV per formula unit


### TaF3
Space group Pm-3m (No. 221), 4 atoms in the conventional cell
Cell: a = 4.143 Å
Ta ×1 at 0.5000 0.5000 0.5000
F ×3 at 0.5000 0.0000 0.5000
Volume 71.1 Å³ per formula unit, formation energy -10.12 eV per formula unit
Same arrangement of atoms: FeF3, UO3, AlF3, Na3N